Crystal structures (computed, ±0.7 kcal/mol per atom)

Mn5O2F6
Space group Cm (No. 8), 26 atoms in the conventional cell
Cell: a = 15.216 Å, b = 3.145 Å, c = 9.635 Å, β = 128.56 °
Mn ×2 at 0.6512 0.0000 0.8244; neighbours 5 F at 2.11–2.14 Å, 1 O at 2.11 Å
Mn ×2 at 0.6416 0.5000 0.4568; neighbours 4 F at 2.11–2.20 Å, 2 O at 2.18 Å
Mn ×2 at 0.3599 0.5000 0.5577; neighbours 5 F at 2.07–2.15 Å, 1 O at 2.20 Å
Mn ×2 at 0.3522 0.0000 0.1704; neighbours 4 F at 2.09–2.21 Å, 2 O at 2.23 Å, 1 Mn at 2.77 Å
Mn ×2 at 0.1780 0.0000 0.1902; neighbours 4 O at 2.15 Å, 1 F at 2.33 Å, 1 Mn at 2.77 Å
O ×2 at 0.1774 0.5000 0.3417; neighbours 5 Mn at 2.15–2.20 Å
O ×2 at 0.2258 0.5000 0.0969; neighbours 5 Mn at 2.11–2.23 Å
F ×2 at 0.7655 0.5000 0.8961; neighbours 3 Mn at 2.09–2.12 Å
F ×2 at 0.5347 0.5000 0.7514; neighbours 3 Mn at 2.09–2.14 Å
F ×2 at 0.6163 0.0000 0.5753; neighbours 3 Mn at 2.11 Å
F ×2 at 0.8258 0.5000 0.6574; neighbours 3 Mn at 2.07–2.20 Å
F ×2 at 0.3711 0.0000 0.4170; neighbours 4 Mn at 2.15–2.33 Å
F ×2 at 0.4645 0.5000 0.2464; neighbours 3 Mn at 2.09–2.14 Å
Volume 180.3 Å³ per formula unit, formation energy −777 kcal/mol

Hg2W2O7
Space group P2/c (No. 13), 22 atoms in the conventional cell
Cell: a = 6.108 Å, b = 3.871 Å, c = 14.242 Å, β = 104.44 °
Hg ×4 at 0.6473 0.6616 0.5623; neighbours 2 O at 2.10–2.66 Å, 1 Hg at 2.52 Å
W ×4 at 0.1900 0.9882 0.1855; neighbours 6 O at 1.73–2.21 Å
O ×4 at 0.2036 0.0342 0.0663; neighbours 1 W at 1.73 Å, 1 Hg at 2.66 Å
O ×4 at 0.8091 0.4694 0.8013; neighbours 2 W at 1.78–2.11 Å
O ×2 at 0.5000 0.0498 0.2500; neighbours 2 W at 1.90 Å
O ×4 at 0.8668 0.9610 0.6681; neighbours 2 W at 1.94–2.21 Å, 1 Hg at 2.10 Å
Volume 163.1 Å³ per formula unit, formation energy −438 kcal/mol

GePbTe2
Space group Pm (No. 6), 4 atoms in the conventional cell
Cell: a = 4.553 Å, b = 4.318 Å, c = 6.322 Å, β = 92.45 °
Ge ×1 at 0.9534 0.5000 0.0269; neighbours 3 Te at 2.78–2.85 Å
Te ×1 at 0.0091 0.5000 0.4669; neighbours 1 Ge at 2.78 Å, 4 Pb at 3.09–3.21 Å
Te ×1 at 0.5445 0.0000 0.9962; neighbours 2 Ge at 2.85 Å, 2 Pb at 3.07–3.27 Å
Pb ×1 at 0.4931 0.0000 0.5100; neighbours 6 Te at 3.07–3.27 Å
Volume 124.2 Å³ per formula unit, formation energy −15 kcal/mol